# Median bond lengths in relaxed crystals (calculated)

| bond | neighbours | average length, median (Å) | average length, middle 80% (Å) | crystals | example |
| --- | --- | --- | --- | --- | --- |
| Fe–O | 6 | 2.02 | 1.89–2.13 | 4189 | Tl2Fe2HfMo6O24 |
| Ru–O | 6 | 1.98 | 1.94–2.04 | 388 | Ca2RuO4 |
| Os–O | 6 | 1.95 | 1.90–2.00 | 104 | Sr2FeOsO6 |

---

| bond | neighbours | average length, median (Å) | average length, middle 80% (Å) | crystals | example |
| --- | --- | --- | --- | --- | --- |
| Co–F | 6 | 2.00 | 1.83–2.05 | 191 | BaCoF4 |
| Rh–F | 6 | 1.96 | 1.89–1.98 | 55 | HgRhF6 |
| Ir–F | 6 | 2.00 | 1.88–2.01 | 45 | K3IrF6 |

---

Co(III)–F: neighbours 6; average length, median 1.89 Å; average length, middle 80% 1.83–1.92 Å; crystals 56; example BaMgCoF7. Rh(III)–F: neighbours 6; average length, median 1.97 Å; average length, middle 80% 1.96–1.97 Å; crystals 21; example Rb2AgRhF6. Ir(III)–F: neighbours 6; average length, median 2.00 Å; average length, middle 80% 1.99–2.01 Å; crystals 24; example CsK2IrF6.